Crystal structures (computed, ±0.05 eV per atom)

### MgBi
Space group Pm-3m (No. 221), 2 atoms in the conventional cell
Cell: a = 3.727 Å
Mg ×1 at 0.5000 0.5000 0.5000; neighbours 8 Bi at 3.23 Å
Bi ×1 at 0.0000 0.0000 0.0000; neighbours 8 Mg at 3.23 Å
Volume 51.7 Å³ per formula unit, formation energy -0.20 eV per formula unit

---

### K2B2Ge3O10
Space group C2 (No. 5), 68 atoms in the conventional cell
Cell: a = 15.724 Å, b = 6.134 Å, c = 11.793 Å, β = 131.14 °
K ×4 at 0.2624 0.9467 0.6158; neighbours 10 O at 2.68–3.26 Å
K ×4 at 0.3519 0.6943 0.1144; neighbours 11 O at 2.69–3.47 Å
Ge ×2 at 0.5000 0.6019 0.5000; neighbours 4 O at 1.72–1.76 Å
Ge ×4 at 0.4570 0.1788 0.3224; neighbours 4 O at 1.74–1.77 Å
Ge ×4 at 0.3763 0.4319 0.8143; neighbours 4 O at 1.74–1.76 Å
Ge ×2 at 0.5000 0.8582 0.0000; neighbours 4 O at 1.73–1.75 Å
B ×4 at 0.4187 0.2017 0.0554; neighbours 4 O at 1.47 Å
B ×4 at 0.8588 0.4542 0.4245; neighbours 4 O at 1.47–1.48 Å
O ×4 at 0.5646 0.6909 0.1584; neighbours 2 Ge at 1.75 Å, 2 K at 2.72–3.03 Å
O ×4 at 0.4581 0.2283 0.8250; neighbours 1 B at 1.47 Å, 1 Ge at 1.74 Å, 1 K at 2.92 Å
O ×4 at 0.8645 0.6454 0.3550; neighbours 1 B at 1.47 Å, 1 Ge at 1.74 Å, 1 K at 2.90 Å
O ×4 at 0.1228 0.2498 0.6234; neighbours 1 B at 1.48 Å, 1 Ge at 1.72 Å, 2 K at 2.87–2.92 Å
O ×4 at 0.6297 0.1846 0.8727; neighbours 1 B at 1.47 Å, 1 Ge at 1.74 Å, 3 K at 2.69–3.13 Å
O ×4 at 0.4879 0.4449 0.6137; neighbours 2 Ge at 1.76 Å, 2 K at 2.89–2.97 Å
O ×4 at 0.3641 0.3887 0.9495; neighbours 1 B at 1.48 Å, 1 Ge at 1.75 Å, 2 K at 2.80–3.19 Å
O ×4 at 0.3921 0.9971 0.9720; neighbours 1 B at 1.47 Å, 1 Ge at 1.73 Å, 3 K at 2.84–3.47 Å
O ×4 at 0.7452 0.4391 0.3744; neighbours 1 B at 1.47 Å, 1 Ge at 1.74 Å, 3 K at 2.68–3.12 Å
O ×4 at 0.4394 0.9770 0.5907; neighbours 1 B at 1.48 Å, 1 Ge at 1.74 Å, 2 K at 2.99–3.29 Å
Volume 214.2 Å³ per formula unit, formation energy -39.31 eV per formula unit

---

### Zn3Al2N4
Space group C2/c (No. 15), 36 atoms in the conventional cell
Cell: a = 8.762 Å, b = 8.798 Å, c = 5.258 Å, β = 93.71 °
Al ×8 at 0.2777 0.8895 0.6148; neighbours 4 N at 1.86–1.95 Å
Zn ×8 at 0.6142 0.3307 0.0908; neighbours 4 N at 1.97–2.34 Å
Zn ×4 at 0.5000 0.1412 0.7500; neighbours 4 N at 2.10–2.22 Å
N ×8 at 0.6030 0.2834 0.4905; neighbours 2 Al at 1.87–1.95 Å, 3 Zn at 1.97–2.15 Å
N ×8 at 0.3075 0.9194 0.9736; neighbours 2 Al at 1.86–1.91 Å, 3 Zn at 2.00–2.34 Å
Volume 101.1 Å³ per formula unit, formation energy -5.06 eV per formula unit

---

### Be2MnPt
Space group Fm-3m (No. 225), 16 atoms in the conventional cell
Cell: a = 5.590 Å
Mn ×4 at 0.5000 0.0000 0.5000; neighbours 8 Be at 2.42 Å, 6 Pt at 2.79 Å
Be ×8 at 0.7500 0.2500 0.7500; neighbours 4 Pt at 2.42 Å, 4 Mn at 2.42 Å
Pt ×4 at 0.0000 0.0000 0.5000; neighbours 8 Be at 2.42 Å, 6 Mn at 2.79 Å
Volume 43.7 Å³ per formula unit, formation energy -2.04 eV per formula unit

---

### SiO2
Space group P-1 (No. 2), 48 atoms in the conventional cell
Cell: a = 8.730 Å, b = 8.739 Å, c = 12.804 Å, α = 89.92 °, β = 89.87 °, γ = 89.98 °
Si ×2 at 0.6047 0.7930 0.9091; neighbours 4 O at 1.63–1.66 Å, 1 Si at 2.32 Å
Si ×2 at 0.2059 0.6051 0.5912; neighbours 4 O at 1.64–1.66 Å, 1 Si at 2.32 Å
Si ×2 at 0.7054 0.5982 0.7491; neighbours 4 O at 1.62 Å
Si ×2 at 0.4019 0.7064 0.2498; neighbours 4 O at 1.62 Å
Si ×2 at 0.5995 0.2943 0.2493; neighbours 4 O at 1.62 Å
Si ×2 at 0.7933 0.3947 0.5903; neighbours 4 O at 1.63–1.66 Å, 1 Si at 2.32 Å
Si ×2 at 0.2932 0.4011 0.7499; neighbours 4 O at 1.62 Å
Si ×2 at 0.6055 0.7937 0.0905; neighbours 4 O at 1.63–1.66 Å, 1 Si at 2.32 Å
O ×2 at 0.7430 0.7311 0.8339; neighbours 2 Si at 1.62 Å
O ×2 at 0.6686 0.4391 0.4995; neighbours 2 Si at 1.64 Å
O ×2 at 0.4562 0.8316 0.8357; neighbours 2 Si at 1.62 Å
O ×2 at 0.6592 0.4435 0.8123; neighbours 2 Si at 1.62 Å
O ×2 at 0.6608 0.4444 0.1871; neighbours 2 Si at 1.62 Å
O ×2 at 0.7313 0.2562 0.6652; neighbours 2 Si at 1.62 Å
O ×2 at 0.7326 0.2566 0.3340; neighbours 2 Si at 1.62 Å
O ×2 at 0.2558 0.2680 0.8349; neighbours 2 Si at 1.62 Å
O ×2 at 0.4575 0.8327 0.1646; neighbours 2 Si at 1.62 Å
O ×2 at 0.0795 0.6529 0.5004; neighbours 2 Si at 1.66 Å
O ×2 at 0.5567 0.6600 0.3125; neighbours 2 Si at 1.62 Å
O ×2 at 0.8331 0.5431 0.3351; neighbours 2 Si at 1.62 Å
O ×2 at 0.3472 0.0801 0.0007; neighbours 2 Si at 1.66 Å
O ×2 at 0.4393 0.3316 0.9998; neighbours 2 Si at 1.64 Å
O ×2 at 0.1683 0.4572 0.3361; neighbours 2 Si at 1.62 Å
O ×2 at 0.4448 0.3405 0.3127; neighbours 2 Si at 1.62 Å
Volume 61.1 Å³ per formula unit, formation energy -8.65 eV per formula unit

---

### ZnCuGe2O6
Space group P2_1/c (No. 14), 40 atoms in the conventional cell
Cell: a = 9.436 Å, b = 9.262 Å, c = 5.331 Å, β = 100.73 °
Zn ×4 at 0.7417 0.4977 0.4525; neighbours 4 O at 1.95–2.15 Å
Cu ×4 at 0.7471 0.3482 0.9648; neighbours 6 O at 1.96–2.47 Å
Ge ×4 at 0.5668 0.6596 0.8530; neighbours 4 O at 1.72–1.78 Å
Ge ×4 at 0.9630 0.6601 0.2663; neighbours 4 O at 1.72–1.75 Å
O ×4 at 0.8848 0.7290 0.5141; neighbours 2 Ge at 1.74 Å
O ×4 at 0.6150 0.6858 0.1881; neighbours 2 Ge at 1.78 Å
O ×4 at 0.8913 0.0105 0.7378; neighbours 1 Ge at 1.72 Å, 1 Zn at 1.98 Å, 1 Cu at 2.22 Å
O ×4 at 0.6524 0.9877 0.2532; neighbours 1 Ge at 1.72 Å, 1 Zn at 1.95 Å, 1 Cu at 2.00 Å
O ×4 at 0.3799 0.6453 0.7831; neighbours 1 Ge at 1.74 Å, 2 Cu at 1.96–2.47 Å, 1 Zn at 2.03 Å
O ×4 at 0.1515 0.6772 0.3214; neighbours 1 Ge at 1.75 Å, 2 Cu at 1.96–2.08 Å, 1 Zn at 2.15 Å
Volume 114.4 Å³ per formula unit, formation energy -17.03 eV per formula unit